# Relaxed crystal structures (computed, ±0.03 eV per atom)

### Rb3SbF6
Space group Fm-3m (No. 225), 40 atoms in the conventional cell
Cell: a = 9.542 Å
Rb ×8 at 0.2500 0.2500 0.7500; neighbours 12 F at 3.38 Å
Rb ×4 at 0.0000 0.0000 0.5000; neighbours 6 F at 2.60 Å
Sb ×4 at 0.0000 0.5000 0.5000; neighbours 6 F at 2.17 Å
F ×24 at 0.7273 0.0000 0.5000; neighbours 1 Sb at 2.17 Å, 5 Rb at 2.60–3.38 Å
Volume 217.2 Å³ per formula unit, formation energy -26.67 eV per formula unit
Same arrangement of atoms: Cs3HoCl6, K3FeF6, Rb3FeF6, K3MoCl6

### Rb3SbF6
Space group Imm2 (No. 44), 20 atoms in the conventional cell
Cell: a = 6.477 Å, b = 10.559 Å, c = 7.516 Å
Rb ×2 at 0.0000 0.5000 0.3641; neighbours 7 F at 2.58–3.24 Å
Rb ×4 at 0.0000 0.2869 0.8509; neighbours 6 F at 2.59–3.04 Å
Sb ×2 at 0.5000 0.5000 0.6499; neighbours 5 F at 1.95–2.07 Å
F ×8 at 0.7779 0.8643 0.0945; neighbours 1 Sb at 2.07 Å, 3 Rb at 2.76–2.88 Å
F ×2 at 0.5000 0.5000 0.3899; neighbours 1 Sb at 1.95 Å, 4 Rb at 3.04–3.24 Å
F ×2 at 0.0000 0.5000 0.0214; neighbours 3 Rb at 2.58 Å
Volume 257.0 Å³ per formula unit, formation energy -27.44 eV per formula unit

### RbSbF6
Space group R-3 (No. 148), 24 atoms in the conventional cell
Cell: a = 7.543 Å, c = 7.636 Å
Rb ×3 at 0.0000 0.0000 0.5000; neighbours 12 F at 2.92–3.10 Å
Sb ×3 at 0.3333 0.6667 0.6667; neighbours 6 F at 1.88 Å
F ×18 at 0.7258 0.5572 0.4787; neighbours 1 Sb at 1.88 Å, 2 Rb at 2.92–3.10 Å
Volume 125.4 Å³ per formula unit, formation energy -21.97 eV per formula unit
Same arrangement of atoms: KOsF6, CsBiF6, RbBiF6, CsAsF6

### Rb3SbF12
Space group P1 (No. 1), 16 atoms in the conventional cell
Cell: a = 4.971 Å, b = 8.217 Å, c = 8.256 Å, α = 60.73 °, β = 82.49 °, γ = 83.49 °
Rb ×1 at 0.3487 0.5146 0.9354; neighbours 9 F at 2.75–3.20 Å
Rb ×1 at 0.6782 0.5480 0.4054; neighbours 9 F at 2.75–3.64 Å
Rb ×1 at 0.0201 0.9639 0.4985; neighbours 11 F at 2.76–3.06 Å
Sb ×1 at 0.9821 0.0523 0.9392; neighbours 6 F at 1.88 Å
F ×1 at 0.8334 0.1714 0.7070; neighbours 1 Sb at 1.88 Å, 2 Rb at 2.97 Å
F ×1 at 0.1324 0.9346 0.1702; neighbours 1 Sb at 1.88 Å, 1 Rb at 2.82 Å
F ×1 at 0.2082 0.5241 0.2655; neighbours 3 Rb at 2.76–2.80 Å
F ×1 at 0.2461 0.2309 0.8396; neighbours 1 Sb at 1.88 Å, 1 Rb at 2.91 Å
F ×1 at 0.7540 0.2037 0.0174; neighbours 1 Sb at 1.88 Å, 1 Rb at 2.92 Å
F ×1 at 0.7208 0.8725 0.0382; neighbours 1 Sb at 1.88 Å, 1 Rb at 2.90 Å
F ×1 at 0.5464 0.7749 0.5719; neighbours 4 Rb at 2.79–2.86 Å
F ×1 at 0.5244 0.1757 0.3184; neighbours 4 Rb at 2.96–3.64 Å
F ×1 at 0.4661 0.1720 0.4915; neighbours 3 Rb at 2.93–3.09 Å
F ×1 at 0.2034 0.9024 0.8543; neighbours 1 Sb at 1.88 Å, 2 Rb at 2.94–2.98 Å
F ×1 at 0.8404 0.6057 0.6969; neighbours 4 Rb at 2.76–3.20 Å
F ×1 at 0.9952 0.3533 0.2506; neighbours 3 Rb at 2.75–2.83 Å
Volume 291.2 Å³ per formula unit, formation energy -32.66 eV per formula unit

### Rb2TlSbF6
Space group Fm-3m (No. 225), 40 atoms in the conventional cell
Cell: a = 9.532 Å
Rb ×8 at 0.2500 0.2500 0.7500; neighbours 12 F at 3.38 Å
Tl ×4 at 0.0000 0.0000 0.5000; neighbours 6 F at 2.60 Å
Sb ×4 at 0.5000 0.0000 0.5000; neighbours 6 F at 2.17 Å
F ×24 at 0.7274 0.0000 0.5000; neighbours 1 Sb at 2.17 Å, 1 Tl at 2.60 Å, 4 Rb at 3.38 Å
Volume 216.5 Å³ per formula unit, formation energy -24.09 eV per formula unit
Same arrangement of atoms: K2AgGaBr6, Cs2NaGaH6, Cs2NaInCl6, K2LiGdCl6

### Rb3ScF6
Space group Fm-3m (No. 225), 40 atoms in the conventional cell
Cell: a = 9.200 Å
Rb ×8 at 0.7500 0.7500 0.7500; neighbours 12 F at 3.27 Å
Rb ×4 at 0.5000 0.0000 0.0000; neighbours 6 F at 2.60 Å
Sc ×4 at 0.0000 0.0000 0.0000; neighbours 6 F at 2.00 Å
F ×24 at 0.7177 0.0000 0.5000; neighbours 1 Sc at 2.00 Å, 5 Rb at 2.60–3.27 Å
Volume 194.7 Å³ per formula unit, formation energy -35.30 eV per formula unit
Same arrangement of atoms: Rb3GaBr6, Rb3YBr6, Rb3AuCl6, Rb3RhF6

### Rb3ScF6
Space group P4/mnc (No. 128), 20 atoms in the conventional cell
Cell: a = 6.351 Å, c = 9.359 Å
Rb ×4 at 0.0000 0.5000 0.2500; neighbours 8 F at 2.84–3.19 Å
Rb ×2 at 0.0000 0.0000 0.5000; neighbours 6 F at 2.66–2.68 Å
Sc ×2 at 0.0000 0.0000 0.0000; neighbours 6 F at 2.01 Å
F ×8 at 0.1356 0.2859 0.0000; neighbours 1 Sc at 2.01 Å, 3 Rb at 2.68–2.84 Å
F ×4 at 0.0000 0.0000 0.2158; neighbours 1 Sc at 2.02 Å, 5 Rb at 2.66–3.19 Å
Volume 188.8 Å³ per formula unit, formation energy -35.58 eV per formula unit

### RbScF4
Space group Cmcm (No. 63), 24 atoms in the conventional cell
Cell: a = 4.077 Å, b = 12.918 Å, c = 7.956 Å
Rb ×4 at 0.0000 0.2687 0.7500; neighbours 9 F at 2.80–3.59 Å
Sc ×4 at 0.0000 0.0000 0.5000; neighbours 6 F at 1.97–2.04 Å
F ×4 at 0.5000 0.0000 0.5000; neighbours 2 Sc at 2.04 Å, 2 Rb at 3.59 Å
F ×8 at 0.0000 0.1492 0.0492; neighbours 1 Sc at 1.97 Å, 3 Rb at 2.80–2.84 Å
F ×4 at 0.0000 0.0352 0.7500; neighbours 2 Sc at 2.04 Å, 1 Rb at 3.02 Å
Volume 104.8 Å³ per formula unit, formation energy -23.48 eV per formula unit